## Relaxed crystal structure (calculated, machine-learned potential, ±0.7 kcal/mol per atom)

### Ca2Ni9O13
Space group C2/m (No. 12), 48 atoms in the conventional cell
Cell: a = 9.674 Å, b = 2.984 Å, c = 16.132 Å, β = 100.33 °
Ca ×4 at 0.7246 0.5000 0.7346; neighbours 8 O at 2.25–2.84 Å
Ni ×2 at 0.0000 0.5000 0.0000; neighbours 6 O at 2.02–2.09 Å
Ni ×4 at 0.6486 0.0000 0.5381; neighbours 6 O at 1.85–2.09 Å
Ni ×4 at 0.7535 0.0000 0.9212; neighbours 6 O at 1.93–2.12 Å
Ni ×4 at 0.9473 0.0000 0.6236; neighbours 6 O at 1.93–2.17 Å
Ni ×4 at 0.0024 0.0000 0.8414; neighbours 6 O at 1.83–2.10 Å
O ×2 at 0.5000 0.5000 0.5000; neighbours 6 Ni at 2.09–2.15 Å
O ×4 at 0.8982 0.0000 0.7346; neighbours 2 Ni at 1.83–1.93 Å, 2 Ca at 2.25 Å
O ×4 at 0.7939 0.5000 0.5707; neighbours 5 Ni at 1.93–2.17 Å, 1 Ca at 2.84 Å
O ×4 at 0.5876 0.0000 0.6403; neighbours 3 Ni at 1.85–2.00 Å, 2 Ca at 2.36 Å
O ×4 at 0.1186 0.5000 0.8172; neighbours 3 Ni at 1.93–1.95 Å, 2 Ca at 2.35 Å
O ×4 at 0.8793 0.5000 0.8836; neighbours 5 Ni at 2.02–2.10 Å, 1 Ca at 2.59 Å
O ×4 at 0.1218 0.0000 0.9582; neighbours 6 Ni at 2.03–2.12 Å
Volume 229.1 Å³ per formula unit, formation energy -814 kcal/mol